Crystal structure (computed, ±0.03 eV per atom)

### Co2CrO6
Space group Cmc2_1 (No. 36), 36 atoms in the conventional cell
Cell: a = 8.404 Å, b = 4.853 Å, c = 8.654 Å
Cr ×4 at 0.5000 0.6646 0.0340; neighbours 6 O at 1.74–2.02 Å
Co ×8 at 0.3334 0.8362 0.4896; neighbours 6 O at 1.85–1.91 Å
O ×8 at 0.3377 0.8272 0.8883; neighbours 2 Co at 1.85 Å, 1 Cr at 2.02 Å
O ×8 at 0.1675 0.9967 0.1075; neighbours 1 Cr at 1.75 Å, 2 Co at 1.91 Å
O ×4 at 0.0000 0.1611 0.3878; neighbours 2 Co at 1.86 Å, 1 Cr at 2.02 Å
O ×4 at 0.5000 0.9986 0.1077; neighbours 1 Cr at 1.74 Å, 2 Co at 1.91 Å
Volume 88.2 Å³ per formula unit, formation energy -10.80 eV per formula unit


Crystal structures (±3 kJ/mol per atom)

Co2Cr3O12
Space group Pbcn (No. 60), 68 atoms in the conventional cell
Cell: a = 11.703 Å, b = 8.620 Å, c = 8.627 Å
Cr ×4; neighbours 4 O at 1.64–1.66 Å
Cr ×8; neighbours 4 O at 1.64–1.66 Å
Co ×8; neighbours 6 O at 1.85 Å
O ×8; neighbours 1 Cr at 1.64 Å, 1 Co at 1.86 Å
O ×8; neighbours 1 Cr at 1.66 Å, 1 Co at 1.86 Å
O ×8; neighbours 1 Cr at 1.64 Å, 1 Co at 1.86 Å
O ×8; neighbours 1 Cr at 1.66 Å, 1 Co at 1.86 Å
O ×8; neighbours 1 Cr at 1.66 Å, 1 Co at 1.86 Å
O ×8; neighbours 1 Cr at 1.65 Å, 1 Co at 1.85 Å
Volume 217.6 Å³ per formula unit, formation energy -2319 kJ/mol

CoCrO4
Space group Pnma (No. 62), 24 atoms in the conventional cell
Cell: a = 10.165 Å, b = 5.865 Å, c = 4.840 Å
Cr ×4; neighbours 4 O at 1.62–1.69 Å
Co ×4; neighbours 6 O at 2.02–2.21 Å
O ×8; neighbours 1 Cr at 1.69 Å, 2 Co at 2.03–2.21 Å
O ×4; neighbours 1 Cr at 1.63 Å, 1 Co at 2.02 Å
O ×4; neighbours 1 Cr at 1.62 Å, 1 Co at 2.02 Å
Volume 72.1 Å³ per formula unit, formation energy -866 kJ/mol

Co2Cr3O12
Space group P2_1/c (No. 14), 68 atoms in the conventional cell
Cell: a = 8.367 Å, b = 8.654 Å, c = 14.262 Å, β = 124.96 °
Cr ×4; neighbours 4 O at 1.64–1.68 Å
Cr ×4; neighbours 4 O at 1.64–1.67 Å
Cr ×4; neighbours 4 O at 1.65 Å
Co ×4; neighbours 6 O at 1.84–1.90 Å
Co ×4; neighbours 6 O at 1.85–1.87 Å
O ×4; neighbours 1 Cr at 1.64 Å, 1 Co at 1.85 Å
O ×4; neighbours 1 Cr at 1.66 Å, 1 Co at 1.90 Å
O ×4; neighbours 1 Cr at 1.68 Å, 1 Co at 1.87 Å
O ×4; neighbours 1 Cr at 1.66 Å, 1 Co at 1.86 Å
O ×4; neighbours 1 Cr at 1.65 Å, 1 Co at 1.86 Å
O ×4; neighbours 1 Cr at 1.67 Å, 1 Co at 1.86 Å
O ×4; neighbours 1 Cr at 1.64 Å, 1 Co at 1.86 Å
O ×4; neighbours 1 Cr at 1.65 Å, 1 Co at 1.85 Å
O ×4; neighbours 1 Cr at 1.65 Å, 1 Co at 1.87 Å
O ×4; neighbours 1 Cr at 1.65 Å, 1 Co at 1.86 Å
O ×4; neighbours 1 Cr at 1.66 Å, 1 Co at 1.88 Å
O ×4; neighbours 1 Cr at 1.66 Å, 1 Co at 1.84 Å
Volume 211.6 Å³ per formula unit, formation energy -2328 kJ/mol

Co3CrO8
Space group R-3m (No. 166), 36 atoms in the conventional cell
Cell: a = 5.591 Å, c = 13.693 Å
Cr ×3; neighbours 6 O at 1.89 Å
Co ×9; neighbours 6 O at 1.87 Å
O ×6; neighbours 3 Co at 1.87 Å
O ×18; neighbours 2 Co at 1.87 Å, 1 Cr at 1.89 Å
Volume 123.5 Å³ per formula unit, formation energy -1260 kJ/mol
Same arrangement of atoms: Co3TeO8, Mn3FeO8, Co3NiO8, Co3MnO8

Co3CrO8
Space group Cm (No. 8), 24 atoms in the conventional cell
Cell: a = 9.339 Å, b = 5.612 Å, c = 5.460 Å, β = 123.40 °
Cr ×2; neighbours 6 O at 1.72–2.14 Å
Co ×2; neighbours 6 O at 1.85–1.89 Å
Co ×4; neighbours 6 O at 1.83–1.96 Å
O ×4; neighbours 2 Co at 1.87 Å, 1 Cr at 1.92 Å
O ×2; neighbours 2 Co at 1.83 Å, 1 Cr at 2.14 Å
O ×2; neighbours 3 Co at 1.85–1.87 Å
O ×2; neighbours 3 Co at 1.86 Å
O ×2; neighbours 1 Cr at 1.72 Å, 2 Co at 1.96 Å
O ×4; neighbours 1 Cr at 1.82 Å, 2 Co at 1.89 Å
Volume 119.5 Å³ per formula unit, formation energy -1299 kJ/mol

CoCrP2O8
Space group P2_1/m (No. 11), 24 atoms in the conventional cell
Cell: a = 4.720 Å, b = 5.671 Å, c = 9.612 Å, β = 91.93 °
Cr ×2; neighbours 6 O at 1.92–2.02 Å
Co ×2; neighbours 6 O at 1.84–2.10 Å
P ×2; neighbours 4 O at 1.50–1.56 Å
P ×2; neighbours 4 O at 1.50–1.56 Å
O ×2; neighbours 1 P at 1.50 Å, 1 Cr at 1.94 Å
O ×2; neighbours 1 P at 1.52 Å, 1 Co at 1.84 Å
O ×4; neighbours 1 P at 1.56 Å, 1 Cr at 2.01 Å, 1 Co at 2.10 Å
O ×4; neighbours 1 P at 1.56 Å, 1 Cr at 2.02 Å, 1 Co at 2.09 Å
O ×2; neighbours 1 P at 1.50 Å, 1 Cr at 1.92 Å
O ×2; neighbours 1 P at 1.52 Å, 1 Co at 1.85 Å
Volume 128.6 Å³ per formula unit, formation energy -2526 kJ/mol

Co3Cr4P6O24
Space group P-1 (No. 2), 37 atoms in the conventional cell
Cell: a = 6.266 Å, b = 7.836 Å, c = 9.221 Å, α = 105.26 °, β = 108.24 °, γ = 101.88 °
Cr ×2; neighbours 6 O at 1.88–2.01 Å
Cr ×2; neighbours 6 O at 1.89–2.07 Å
Co ×2; neighbours 5 O at 1.99–2.10 Å
Co ×1; neighbours 6 O at 2.01–2.20 Å
P ×2; neighbours 4 O at 1.50–1.56 Å
P ×2; neighbours 4 O at 1.51–1.56 Å
P ×2; neighbours 4 O at 1.48–1.56 Å
O ×2; neighbours 1 P at 1.50 Å, 1 Cr at 1.91 Å
O ×2; neighbours 1 P at 1.56 Å, 1 Cr at 2.01 Å, 1 Co at 2.17 Å
O ×2; neighbours 1 P at 1.56 Å, 1 Cr at 2.02 Å, 1 Co at 2.05 Å
O ×2; neighbours 1 P at 1.55 Å, 1 Cr at 1.96 Å, 1 Co at 2.10 Å
O ×2; neighbours 1 P at 1.55 Å, 1 Cr at 1.99 Å, 1 Co at 2.06 Å
O ×2; neighbours 1 P at 1.48 Å, 1 Co at 2.01 Å
O ×2; neighbours 1 P at 1.55 Å, 2 Cr at 2.00–2.07 Å
O ×2; neighbours 1 P at 1.55 Å, 2 Co at 1.99–2.20 Å
O ×2; neighbours 1 P at 1.56 Å, 2 Cr at 1.99 Å
O ×2; neighbours 1 P at 1.51 Å, 1 Cr at 1.89 Å
O ×2; neighbours 1 P at 1.51 Å, 1 Cr at 1.88 Å
O ×2; neighbours 1 P at 1.55 Å, 1 Cr at 2.00 Å, 1 Co at 2.01 Å
Volume 393.8 Å³ per formula unit, formation energy -8365 kJ/mol

CoCr3P6Te2O24
Space group P1 (No. 1), 36 atoms in the conventional cell
Cell: a = 8.385 Å, b = 8.404 Å, c = 8.696 Å, α = 61.60 °, β = 62.00 °, γ = 60.13 °
Cr ×1; neighbours 6 O at 1.89–2.03 Å
Cr ×1; neighbours 6 O at 1.96–2.01 Å
Cr ×1; neighbours 6 O at 1.92–2.03 Å
Co ×1; neighbours 6 O at 1.89–2.37 Å
Te ×1; neighbours 3 O at 1.92–1.94 Å
Te ×1; neighbours 2 O at 2.02 Å
P ×1; neighbours 4 O at 1.49–1.63 Å
P ×1; neighbours 4 O at 1.49–1.65 Å
P ×1; neighbours 4 O at 1.51–1.55 Å
P ×1; neighbours 4 O at 1.50–1.63 Å
P ×1; neighbours 4 O at 1.49–1.63 Å
P ×1; neighbours 4 O at 1.49–1.64 Å
O ×1; neighbours 1 P at 1.50 Å, 1 Cr at 1.98 Å
O ×1; neighbours 1 P at 1.52 Å, 1 Cr at 1.92 Å
O ×1; neighbours 1 P at 1.51 Å, 1 Cr at 1.95 Å
O ×1; neighbours 1 P at 1.52 Å, 1 Cr at 1.96 Å
O ×1; neighbours 1 P at 1.63 Å, 1 Cr at 2.02 Å, 1 Te at 2.03 Å
O ×1; neighbours 1 P at 1.49 Å, 1 Co at 1.91 Å
O ×1; neighbours 1 P at 1.52 Å, 1 Cr at 2.00 Å
O ×1; neighbours 1 P at 1.65 Å, 1 Te at 2.02 Å, 1 Cr at 2.03 Å
O ×1; neighbours 1 P at 1.55 Å, 1 Cr at 1.90 Å
O ×1; neighbours 1 P at 1.50 Å, 1 Cr at 1.98 Å
O ×1; neighbours 1 P at 1.63 Å, 1 Te at 1.94 Å, 1 Co at 2.31 Å
O ×1; neighbours 1 P at 1.49 Å, 1 Cr at 1.99 Å
O ×1; neighbours 1 P at 1.49 Å, 1 Co at 1.92 Å
O ×1; neighbours 1 P at 1.54 Å, 1 Cr at 1.96 Å
O ×1; neighbours 1 P at 1.51 Å, 1 Co at 1.89 Å
O ×1; neighbours 1 P at 1.50 Å, 1 Cr at 1.95 Å
O ×1; neighbours 1 P at 1.53 Å, 1 Cr at 2.03 Å
O ×1; neighbours 1 P at 1.63 Å, 1 Te at 1.92 Å, 1 Co at 2.37 Å
O ×1; neighbours 1 P at 1.49 Å, 1 Cr at 2.01 Å
O ×1; neighbours 1 P at 1.53 Å, 1 Cr at 2.00 Å
O ×1; neighbours 1 P at 1.64 Å, 1 Te at 1.92 Å, 1 Co at 2.31 Å
O ×1; neighbours 1 P at 1.51 Å, 1 Cr at 1.92 Å
O ×1; neighbours 1 P at 1.51 Å, 1 Cr at 1.89 Å
O ×1; neighbours 1 P at 1.50 Å, 1 Cr at 1.89 Å
Volume 445.2 Å³ per formula unit, formation energy -7338 kJ/mol